Crystal structures (calculated, machine-learned potential, ±5 kJ/mol per atom)

CsAuH3N
Space group C2/c (No. 15), 48 atoms in the conventional cell
Cell: a = 7.463 Å, b = 6.924 Å, c = 16.619 Å, β = 102.74 °
Cs ×8 at 0.0728 0.8755 0.3946; neighbours 4 N at 3.21–3.96 Å, 6 Au at 3.57–3.85 Å
H ×8 at 0.2521 0.1192 0.2503; neighbours 1 N at 1.02 Å
H ×8 at 0.6216 0.7901 0.2007; neighbours 1 N at 1.02 Å
H ×8 at 0.6745 0.7886 0.3021; neighbours 1 N at 1.02 Å
Au ×8 at 0.9015 0.6249 0.5499; neighbours 2 Au at 3.00–3.04 Å, 6 Cs at 3.57–3.85 Å
N ×8 at 0.7261 0.7635 0.2508; neighbours 3 H at 1.02 Å, 4 Cs at 3.21–3.96 Å
Volume 104.7 Å³ per formula unit, formation energy -154 kJ/mol

---

Cs2AuHg
Space group Amm2 (No. 38), 8 atoms in the conventional cell
Cell: a = 4.303 Å, b = 9.169 Å, c = 7.924 Å
Cs ×4 at 0.0000 0.2147 0.8763; neighbours 4 Hg at 3.68–3.86 Å, 4 Au at 3.70–3.83 Å, 16 Cs at 3.94–6.06 Å
Hg ×2 at 0.5000 0.5000 0.0577; neighbours 1 Au at 2.92 Å, 8 Cs at 3.68–3.86 Å
Au ×2 at 0.5000 0.5000 0.6895; neighbours 1 Hg at 2.92 Å, 8 Cs at 3.70–3.83 Å
Volume 156.3 Å³ per formula unit, formation energy -68 kJ/mol